# Crystal structures (computed, ±0.05 eV per atom)

### Ca2Mg
Space group P-3m1 (No. 164), 6 atoms in the conventional cell
Cell: a = 5.835 Å, c = 7.185 Å
Ca ×2 at 0.6667 0.3333 0.2345; neighbours 5 Mg at 3.38–3.59 Å, 6 Ca at 3.77–3.87 Å
Ca ×1 at 0.0000 0.0000 0.5000; neighbours 8 Ca at 3.59–3.87 Å, 6 Mg at 3.77 Å
Ca ×1 at 0.0000 0.0000 0.0000; neighbours 8 Ca at 3.59–3.77 Å, 6 Mg at 3.87 Å
Mg ×2 at 0.3333 0.6667 0.2654; neighbours 11 Ca at 3.38–3.87 Å
Volume 105.9 Å³ per formula unit, formation energy -0.04 eV per formula unit
Same arrangement of atoms: Sr2Mg

---

### Rb3NaMgRu2O8
Space group P1 (No. 1), 15 atoms in the conventional cell
Cell: a = 5.654 Å, b = 5.879 Å, c = 8.574 Å, α = 96.02 °, β = 103.08 °, γ = 118.23 °
Rb ×1 at 0.4060 0.7183 0.6031; neighbours 9 O at 2.76–3.39 Å
Rb ×1 at 0.7252 0.8775 0.0296; neighbours 10 O at 2.68–3.75 Å
Rb ×1 at 0.5942 0.2960 0.3563; neighbours 9 O at 2.75–3.44 Å
Na ×1 at 1.0000 0.0231 0.4552; neighbours 5 O at 2.22–2.44 Å
Mg ×1 at 0.2637 0.1965 0.8325; neighbours 5 O at 1.98–2.14 Å
Ru ×1 at 0.1608 0.5617 0.1841; neighbours 5 O at 1.76–2.46 Å
Ru ×1 at 0.8558 0.4279 0.8100; neighbours 5 O at 1.81–2.07 Å
O ×1 at 0.0219 0.7740 0.8007; neighbours 1 Ru at 1.81 Å, 1 Mg at 2.14 Å, 4 Rb at 3.04–3.74 Å
O ×1 at 0.9116 0.1938 0.6845; neighbours 1 Ru at 1.85 Å, 1 Mg at 2.10 Å, 1 Na at 2.37 Å, 4 Rb at 2.76–3.75 Å
O ×1 at 0.4644 0.2797 0.6659; neighbours 1 Ru at 1.97 Å, 1 Mg at 1.98 Å, 1 Na at 2.44 Å, 3 Rb at 2.84–3.13 Å
O ×1 at 0.0653 0.3077 0.2956; neighbours 1 Ru at 1.79 Å, 1 Na at 2.22 Å, 4 Rb at 2.74–2.95 Å
O ×1 at 0.5446 0.7426 0.3044; neighbours 1 Ru at 1.86 Å, 1 Na at 2.25 Å, 4 Rb at 2.82–3.10 Å
O ×1 at 0.0952 0.8135 0.2493; neighbours 1 Ru at 1.76 Å, 1 Na at 2.35 Å, 4 Rb at 2.68–3.42 Å
O ×1 at 0.2025 0.4576 0.9783; neighbours 2 Ru at 1.91–2.07 Å, 1 Mg at 2.08 Å, 2 Rb at 2.70–3.35 Å
O ×1 at 0.6888 0.3301 0.9753; neighbours 2 Ru at 1.87–2.46 Å, 1 Mg at 2.14 Å, 3 Rb at 2.84–3.44 Å
Volume 237.0 Å³ per formula unit, formation energy -22.61 eV per formula unit

---

### AgC4Br2O2
Space group P2_1/c (No. 14), 36 atoms in the conventional cell
Cell: a = 9.707 Å, b = 5.698 Å, c = 12.597 Å, β = 121.86 °
Ag ×4 at 0.4221 0.7810 0.4981; neighbours 3 O at 2.19–2.50 Å, 4 Br at 3.33–3.42 Å
C ×4 at 0.1233 0.3695 0.5009; neighbours 3 C at 1.39–1.51 Å
C ×4 at 0.0382 0.8358 0.0938; neighbours 2 C at 1.39 Å, 1 Br at 1.88 Å
C ×4 at 0.7420 0.7366 0.9989; neighbours 2 O at 1.25–1.26 Å, 1 C at 1.51 Å
C ×4 at 0.1596 0.9682 0.0949; neighbours 2 C at 1.39 Å, 1 Br at 1.88 Å
Br ×4 at 0.3765 0.9398 0.2270; neighbours 1 C at 1.88 Å, 3 Ag at 3.33–3.38 Å
Br ×4 at 0.0917 0.6113 0.2188; neighbours 1 C at 1.88 Å, 1 Ag at 3.42 Å
O ×4 at 0.6527 0.8557 0.0238; neighbours 1 C at 1.26 Å, 2 Ag at 2.23–2.50 Å
O ×4 at 0.2687 0.4768 0.0257; neighbours 1 C at 1.25 Å, 1 Ag at 2.19 Å
Volume 148.0 Å³ per formula unit, formation energy -2.41 eV per formula unit


# Crystal structure (±5 kJ/mol per atom)

Ti2Ta2Ni2C
Space group I-4m2 (No. 119), 56 atoms in the conventional cell
Cell: a = 8.135 Å, c = 11.453 Å
Ta ×4 at 0.0000 0.0000 0.8154; neighbours 2 C at 2.15 Å, 4 Ni at 2.68–3.00 Å, 6 Ti at 2.97–3.01 Å, 5 Ta at 3.07–4.23 Å
Ta ×8 at 0.6832 0.8168 0.7500; neighbours 2 C at 2.16 Å, 4 Ni at 2.78–3.01 Å, 7 Ta at 2.98–4.22 Å, 4 Ti at 2.98–3.06 Å
Ta ×4 at 0.5000 0.0000 0.9347; neighbours 2 C at 2.14 Å, 4 Ni at 2.78–2.95 Å, 5 Ta at 2.99–4.23 Å, 6 Ti at 3.00–3.06 Å
Ti ×8 at 0.0000 0.2513 0.6278; neighbours 6 Ni at 2.48 Å, 4 Ta at 2.97–3.00 Å, 2 Ti at 2.99 Å
Ti ×8 at 0.8143 0.1857 0.0000; neighbours 2 C at 2.12 Å, 4 Ni at 2.65–2.99 Å, 4 Ti at 2.99–3.02 Å, 6 Ta at 3.01–3.06 Å
Ni ×8 at 0.5000 0.3412 0.9213; neighbours 5 Ti at 2.48–2.99 Å, 3 Ni at 2.57–2.58 Å, 4 Ta at 2.78–3.00 Å
Ni ×8 at 0.5000 0.1728 0.3388; neighbours 5 Ti at 2.49–2.65 Å, 4 Ta at 2.68–3.01 Å, 3 Ni at 2.81–2.84 Å
C ×8 at 0.0000 0.2491 0.1223; neighbours 2 Ti at 2.12 Å, 4 Ta at 2.14–2.16 Å
Volume 94.7 Å³ per formula unit, formation energy -344 kJ/mol